# Ternary sulfides from ThS2 and sulfides of the lanthanides (computed, machine-learned potential, ±0.18 eV)

- La: reaction La2S3 + ThS2 -> La2ThS5, energy per formula unit of product -0.32 eV
- Ce: reaction Ce2S3 + ThS2 -> Ce2ThS5, energy per formula unit of product -0.19 eV
- Pr: reaction Pr2S3 + ThS2 -> Pr2ThS5, energy per formula unit of product -0.11 eV
- Nd: reaction Nd2S3 + ThS2 -> Nd2ThS5, energy per formula unit of product -0.05 eV
- Sm: reaction Sm2S3 + ThS2 -> Sm2ThS5, energy per formula unit of product 0.08 eV

# Ternary oxides from ZrO2 and oxides of the lanthanides (±4 kcal/mol)

element  reaction                   energy per formula unit of product (kcal/mol)
La       La2O3 + 2 ZrO2 = La2Zr2O7  -23
Ce       Ce2O3 + 2 ZrO2 = Ce2Zr2O7  -20
Pr       Pr2O3 + 2 ZrO2 = Pr2Zr2O7  -17
Nd       Nd2O3 + 2 ZrO2 = Nd2Zr2O7  -16
Sm       Sm2O3 + 2 ZrO2 = Sm2Zr2O7  -10
Eu       Eu2O3 + 2 ZrO2 = Eu2Zr2O7  -5
Gd       Gd2O3 + 2 ZrO2 = Gd2Zr2O7  -4
Tb       Tb2O3 + 2 ZrO2 = Tb2Zr2O7  -1
Dy       Dy2O3 + 2 ZrO2 = Dy2Zr2O7  2
Ho       Ho2O3 + 2 ZrO2 = Ho2Zr2O7  5
Er       Er2O3 + 2 ZrO2 = Er2Zr2O7  8
Tm       Tm2O3 + 2 ZrO2 = Tm2Zr2O7  12